Crystal structure (calculated, ±5 kJ/mol per atom)

### RbC2N3
Space group C2/c (No. 15), 96 atoms in the conventional cell
Cell: a = 13.725 Å, b = 9.780 Å, c = 14.363 Å, β = 117.28 °
Rb ×8 at 0.8352 0.0007 0.1305; neighbours 7 N at 2.96–3.01 Å
Rb ×8 at 0.9856 0.6748 0.4165; neighbours 8 N at 2.97–3.45 Å
C ×8 at 0.8875 0.0420 0.3916; neighbours 2 N at 1.17–1.31 Å
C ×8 at 0.7343 0.1518 0.3726; neighbours 2 N at 1.17–1.31 Å
C ×8 at 0.8484 0.3443 0.1142; neighbours 2 N at 1.17–1.31 Å
C ×8 at 0.8466 0.3625 0.2709; neighbours 2 N at 1.17–1.31 Å
N ×8 at 0.9439 0.9848 0.3630; neighbours 1 C at 1.17 Å, 3 Rb at 2.97–3.12 Å
N ×8 at 0.8325 0.1043 0.4331; neighbours 2 C at 1.31 Å, 2 Rb at 3.00–3.26 Å
N ×8 at 0.6461 0.1980 0.3272; neighbours 1 C at 1.17 Å, 3 Rb at 3.01–3.13 Å
N ×8 at 0.8656 0.3772 0.0446; neighbours 1 C at 1.17 Å, 3 Rb at 3.00–3.45 Å
N ×8 at 0.8246 0.2934 0.1857; neighbours 2 C at 1.31 Å, 1 Rb at 2.99 Å
N ×8 at 0.8616 0.4143 0.3499; neighbours 1 C at 1.17 Å, 3 Rb at 2.96–3.16 Å
Volume 107.1 Å³ per formula unit, formation energy -32 kJ/mol